# Reactions of SiF4 with fluorides of the alkali metals (computed, ±1.8 kcal/mol)

element,reaction,reaction energy per formula unit formed (kcal/mol)
K,3 KF + SiF4 -> K3SiF7,-48
Rb,3 RbF + SiF4 -> Rb3SiF7,-55
Cs,3 CsF + SiF4 -> Cs3SiF7,-59

---

# Reactions of solids, 0 K

ZrF4 + CuF2 → CuZrF6   26 ± 6 kJ/mol
2 KF + YbF3 → K2YbF5   -57 ± 6 kJ/mol